## Relaxed crystal structures (computed, from a machine-learned potential, ±0.04 eV/atom)

LiY2Ti2S2O5
Space group Immm (No. 71), 24 atoms in the conventional cell
Cell: a = 3.823 Å, b = 3.911 Å, c = 22.083 Å
Li ×2 at 0.0000 0.5000 0.0000; neighbours 4 O at 1.96–2.05 Å
Y ×4 at 0.0000 0.0000 0.6646; neighbours 4 O at 2.38–2.49 Å, 5 S at 2.87 Å
Ti ×4 at 0.0000 0.0000 0.9146; neighbours 5 O at 1.89–1.96 Å, 1 S at 2.64 Å
S ×4 at 0.0000 0.0000 0.7953; neighbours 1 Ti at 2.64 Å, 5 Y at 2.87 Å
O ×4 at 0.5000 0.0000 0.8971; neighbours 2 Ti at 1.95 Å, 2 Y at 2.38 Å
O ×4 at 0.0000 0.5000 0.9074; neighbours 2 Ti at 1.96 Å, 1 Li at 2.05 Å, 2 Y at 2.49 Å
O ×2 at 0.5000 0.5000 0.5000; neighbours 2 Ti at 1.89 Å, 2 Li at 1.96 Å
Volume 165.1 Å³ per formula unit, formation energy -3.028 eV/atom

---

LiY4Ti4S4O10
Space group C2/m (No. 12), 46 atoms in the conventional cell
Cell: a = 5.408 Å, b = 22.304 Å, c = 5.407 Å, β = 90.94 °
Li ×2 at 0.0000 0.5000 0.0000; neighbours 4 O at 1.88–2.09 Å
Y ×8 at 0.2512 0.1654 0.7516; neighbours 4 O at 2.40–2.47 Å, 5 S at 2.82–2.90 Å
Ti ×8 at 0.2552 0.4176 0.7446; neighbours 5 O at 1.84–1.98 Å, 1 S at 2.72 Å
S ×8 at 0.2481 0.2955 0.7510; neighbours 1 Ti at 2.72 Å, 5 Y at 2.82–2.90 Å
O ×4 at 0.0000 0.3988 0.5000; neighbours 2 Ti at 1.94 Å, 2 Y at 2.40 Å
O ×4 at 0.2434 0.5000 0.7569; neighbours 2 Ti at 1.84 Å, 1 Li at 1.88 Å
O ×4 at 0.0000 0.0997 0.5000; neighbours 2 Ti at 1.93 Å, 2 Y at 2.40 Å
O ×4 at 0.5000 0.0935 0.0000; neighbours 2 Ti at 1.98 Å, 1 Li at 2.09 Å, 2 Y at 2.47 Å
O ×4 at 0.5000 0.3987 0.0000; neighbours 2 Ti at 1.94 Å, 2 Y at 2.40 Å
Volume 326.1 Å³ per formula unit, formation energy -3.109 eV/atom

---

Li3Y4Ti4S4O10
Space group C2/m (No. 12), 50 atoms in the conventional cell
Cell: a = 5.556 Å, b = 21.745 Å, c = 5.555 Å, β = 90.35 °
Li ×2 at 0.5000 0.0000 0.0000; neighbours 4 O at 1.87–2.10 Å
Li ×2 at 0.0000 0.0000 0.0000; neighbours 4 O at 1.97–2.05 Å
Li ×2 at 0.0000 0.5000 0.5000; neighbours 4 O at 1.97–2.05 Å
Y ×8 at 0.7512 0.6630 0.2484; neighbours 4 O at 2.39–2.47 Å, 5 S at 2.87–2.95 Å
Ti ×8 at 0.7538 0.9110 0.2540; neighbours 5 O at 1.94–2.00 Å, 1 S at 2.53 Å
S ×8 at 0.7465 0.7949 0.2483; neighbours 1 Ti at 2.53 Å, 5 Y at 2.87–2.95 Å
O ×4 at 0.0000 0.9056 0.0000; neighbours 2 Ti at 1.97 Å, 1 Li at 2.05 Å, 2 Y at 2.46 Å
O ×4 at 0.5000 0.9059 0.5000; neighbours 2 Ti at 1.97 Å, 1 Li at 2.05 Å, 2 Y at 2.47 Å
O ×4 at 0.5000 0.9034 0.0000; neighbours 2 Ti at 2.00 Å, 1 Li at 2.10 Å, 2 Y at 2.43 Å
O ×4 at 0.0000 0.8986 0.5000; neighbours 2 Ti at 1.95 Å, 2 Y at 2.39 Å
O ×4 at 0.7610 0.5000 0.7614; neighbours 3 Li at 1.87–1.97 Å, 2 Ti at 1.94 Å
Volume 335.6 Å³ per formula unit, formation energy -2.926 eV/atom

---

Li3Y14Ti14S14O35
Space group P-1 (No. 2), 80 atoms in the conventional cell
Cell: a = 8.535 Å, b = 11.507 Å, c = 12.040 Å, α = 84.02 °, β = 82.01 °, γ = 77.17 °
Li ×1 at 0.5000 0.0000 0.5000; neighbours 4 O at 1.88–2.09 Å
Li ×2 at 0.9152 1.0000 0.8269; neighbours 4 O at 1.89–2.13 Å
Y ×2 at 0.5251 0.6661 0.8807; neighbours 4 O at 2.40 Å, 5 S at 2.83–2.88 Å
Y ×2 at 0.3338 0.3341 0.8331; neighbours 4 O at 2.40 Å, 5 S at 2.83–2.88 Å
Y ×2 at 0.9543 0.6691 0.7375; neighbours 4 O at 2.38–2.47 Å, 5 S at 2.81–2.92 Å
Y ×2 at 0.0933 0.6728 0.0233; neighbours 4 O at 2.38–2.48 Å, 5 S at 2.82–2.96 Å
Y ×2 at 0.2347 0.6690 0.3102; neighbours 4 O at 2.37–2.47 Å, 5 S at 2.80–2.92 Å
Y ×2 at 0.3798 0.6700 0.5937; neighbours 4 O at 2.37–2.49 Å, 5 S at 2.81–2.93 Å
Y ×2 at 0.1909 0.3306 0.5466; neighbours 4 O at 2.38–2.50 Å, 5 S at 2.81–2.88 Å
Ti ×2 at 0.1975 0.8364 0.7952; neighbours 5 O at 1.83–1.98 Å, 1 S at 2.74 Å
Ti ×2 at 0.3362 0.8366 0.0801; neighbours 5 O at 1.83–1.98 Å, 1 S at 2.75 Å
Ti ×2 at 0.4714 0.8355 0.3646; neighbours 5 O at 1.84–1.98 Å, 1 S at 2.73 Å
Ti ×2 at 0.1036 0.1645 0.7718; neighbours 5 O at 1.84–1.98 Å, 1 S at 2.72 Å
Ti ×2 at 0.2426 0.1644 0.0566; neighbours 5 O at 1.84–1.98 Å, 1 S at 2.73 Å
Ti ×2 at 0.3773 0.1644 0.3412; neighbours 5 O at 1.84–1.98 Å, 1 S at 2.73 Å
Ti ×2 at 0.0460 0.8391 0.5115; neighbours 5 O at 1.80–1.95 Å, 1 S at 2.81 Å
S ×2 at 0.2586 0.5912 0.8156; neighbours 1 Ti at 2.74 Å, 5 Y at 2.81–2.88 Å
S ×2 at 0.5451 0.5919 0.3874; neighbours 1 Ti at 2.73 Å, 5 Y at 2.81–2.93 Å
S ×2 at 0.3991 0.5911 0.1012; neighbours 1 Ti at 2.75 Å, 5 Y at 2.83–2.88 Å
S ×2 at 0.0244 0.4079 0.7575; neighbours 1 Ti at 2.72 Å, 5 Y at 2.80–2.92 Å
S ×2 at 0.1658 0.4086 0.0428; neighbours 1 Ti at 2.73 Å, 5 Y at 2.82–2.96 Å
S ×2 at 0.3126 0.4080 0.3293; neighbours 1 Ti at 2.73 Å, 5 Y at 2.81–2.92 Å
S ×2 at 0.1180 0.5881 0.5299; neighbours 1 Ti at 2.81 Å, 5 Y at 2.83–2.88 Å
O ×2 at 0.4177 0.7990 0.7288; neighbours 2 Ti at 1.91–1.95 Å, 2 Y at 2.40 Å
O ×2 at 0.5573 0.7987 0.0144; neighbours 2 Ti at 1.92 Å, 2 Y at 2.41 Å
O ×2 at 0.3029 0.2011 0.7001; neighbours 2 Ti at 1.91–1.95 Å, 2 Y at 2.40 Å
O ×2 at 0.1321 0.7991 0.6560; neighbours 2 Ti at 1.95 Å, 2 Y at 2.37–2.41 Å
O ×2 at 0.4137 0.7984 0.2269; neighbours 2 Ti at 1.91–1.95 Å, 2 Y at 2.41 Å
O ×2 at 0.5532 0.8135 0.5133; neighbours 2 Ti at 1.98 Å, 1 Li at 2.09 Å, 2 Y at 2.49 Å
O ×2 at 0.2732 0.7986 0.9420; neighbours 2 Ti at 1.94 Å, 2 Y at 2.39–2.41 Å
O ×2 at 0.1367 0.0001 0.7841; neighbours 2 Ti at 1.83 Å, 1 Li at 1.89 Å
O ×2 at 0.1582 0.2011 0.9133; neighbours 2 Ti at 1.93 Å, 2 Y at 2.38–2.41 Å
O ×2 at 0.1247 0.8124 0.1582; neighbours 2 Ti at 1.98 Å, 1 Li at 2.13 Å, 2 Y at 2.47 Å
O ×2 at 0.2986 0.2014 0.1983; neighbours 2 Ti at 1.91–1.95 Å, 2 Y at 2.41 Å
O ×2 at 0.2790 0.0002 0.0764; neighbours 2 Ti at 1.83 Å, 1 Li at 1.89 Å
O ×2 at 0.9832 0.8121 0.8684; neighbours 2 Ti at 1.98 Å, 1 Li at 2.13 Å, 2 Y at 2.47 Å
O ×2 at 0.4272 1.0000 0.3597; neighbours 2 Ti at 1.84 Å, 1 Li at 1.88 Å
O ×2 at 0.2695 0.7992 0.4412; neighbours 2 Ti at 1.95 Å, 2 Y at 2.37–2.40 Å
O ×2 at 0.9830 0.7991 0.3730; neighbours 2 Ti at 1.95 Å, 2 Y at 2.38–2.40 Å
O ×2 at 0.1546 0.2009 0.4124; neighbours 2 Ti at 1.95 Å, 2 Y at 2.38–2.40 Å
O ×1 at 0.0000 0.0000 0.5000; neighbours 2 Ti at 1.80 Å
Volume 1138.4 Å³ per formula unit, formation energy -3.123 eV/atom

---

LiTmU2S3O2
Space group P4mm (No. 99), 9 atoms in the conventional cell
Cell: a = 3.821 Å, c = 10.545 Å
Li ×1 at 0.0000 0.0000 0.4945; neighbours 4 O at 1.91 Å, 2 S at 2.62 Å
Tm ×1 at 0.0000 0.0000 0.9939; neighbours 6 S at 2.65–2.70 Å
U ×1 at 0.5000 0.5000 0.3441; neighbours 4 O at 2.48 Å, 5 S at 2.90–3.70 Å
U ×1 at 0.5000 0.5000 0.6448; neighbours 4 O at 2.48 Å, 5 S at 2.89–3.67 Å
S ×1 at 0.0000 0.0000 0.7428; neighbours 1 Li at 2.62 Å, 1 Tm at 2.65 Å, 4 U at 2.89 Å
S ×1 at 0.0000 0.0000 0.2451; neighbours 1 Li at 2.63 Å, 1 Tm at 2.65 Å, 4 U at 2.90 Å
S ×1 at 0.5000 0.5000 0.9928; neighbours 4 Tm at 2.70 Å, 2 U at 3.67–3.70 Å
O ×2 at 0.0000 0.5000 0.4942; neighbours 2 Li at 1.91 Å, 4 U at 2.48 Å
Volume 154.0 Å³ per formula unit, formation energy -2.478 eV/atom

---

LiTmU2S3O2
Space group Amm2 (No. 38), 18 atoms in the conventional cell
Cell: a = 3.893 Å, b = 3.833 Å, c = 22.531 Å
Li ×2 at 0.5000 0.5000 0.0888; neighbours 5 S at 2.36–2.77 Å
Tm ×2 at 0.0000 0.5000 0.4889; neighbours 6 S at 2.63–2.74 Å
U ×2 at 0.0000 0.5000 0.2088; neighbours 4 O at 2.24 Å, 3 S at 2.93–3.68 Å
U ×2 at 0.5000 0.0000 0.3244; neighbours 4 O at 2.41–2.43 Å, 5 S at 2.94–3.60 Å
S ×2 at 0.0000 0.5000 0.3721; neighbours 1 Tm at 2.63 Å, 5 U at 2.94–3.68 Å
S ×2 at 0.0000 0.0000 0.1104; neighbours 1 Tm at 2.74 Å, 4 Li at 2.77 Å, 2 U at 2.93 Å
S ×2 at 0.5000 0.0000 0.4840; neighbours 1 Li at 2.36 Å, 4 Tm at 2.73 Å, 1 U at 3.60 Å
O ×2 at 0.0000 0.0000 0.2610; neighbours 4 U at 2.25–2.41 Å
O ×2 at 0.5000 0.5000 0.2580; neighbours 4 U at 2.24–2.43 Å
Volume 168.1 Å³ per formula unit, formation energy -2.482 eV/atom

---

## Relaxed crystal structures (±0.03 eV per atom)

Li2V2S3O12
Space group C2/c (No. 15), 76 atoms in the conventional cell
Cell: a = 13.065 Å, b = 8.636 Å, c = 8.676 Å, β = 116.22 °
Li ×8 at 0.7733 0.9004 0.4523
V ×8 at 0.6227 0.2497 0.5147
S ×4 at 0.5000 0.5639 0.2500
S ×8 at 0.6474 0.8970 0.6790
O ×8 at 0.9118 0.0341 0.6164
O ×8 at 0.3097 0.8139 0.9267
O ×8 at 0.5572 0.3399 0.6749
O ×8 at 0.4738 0.1224 0.3821
O ×8 at 0.3191 0.9386 0.3077
O ×8 at 0.2941 0.8389 0.6382
Volume 219.5 Å³ per formula unit, formation energy -37.24 eV per formula unit

Li3VS3O12
Space group P-1 (No. 2), 38 atoms in the conventional cell
Cell: a = 7.692 Å, b = 7.890 Å, c = 8.395 Å, α = 107.60 °, β = 111.26 °, γ = 101.08 °
Li ×2 at 0.8406 0.2246 0.4215
Li ×2 at 0.5542 0.0954 0.7660
Li ×2 at 0.7168 0.5069 0.0219
V ×1 at 0.0000 0.0000 0.0000
V ×1 at 0.5000 0.5000 0.5000
S ×2 at 0.9108 0.5219 0.7652
S ×2 at 0.4442 0.2222 0.0889
S ×2 at 0.2310 0.0899 0.4294
O ×2 at 0.8091 0.0147 0.7701
O ×2 at 0.0185 0.2706 0.1324
O ×2 at 0.7067 0.0267 0.4705
O ×2 at 0.9274 0.5398 0.2506
O ×2 at 0.5612 0.1301 0.1881
O ×2 at 0.8134 0.4235 0.8465
O ×2 at 0.7646 0.4727 0.5659
O ×2 at 0.5175 0.2793 0.9672
O ×2 at 0.4101 0.2595 0.5129
O ×2 at 0.2353 0.0943 0.9646
O ×2 at 0.4452 0.3946 0.2229
O ×2 at 0.9367 0.8612 0.5649
Volume 212.8 Å³ per formula unit, formation energy -37.85 eV per formula unit